## NiS2 polymorphs (calculated, from a machine-learned potential, ±0.5 kcal/mol)

a) R-3m, 55.2 Å³ per formula unit, energy above the lowest 10.2 kcal/mol
   Ni: 6 S at 2.25 Å
   S: 3 Ni at 2.25 Å

b) Pnnm, 46.4 Å³ per formula unit, energy above the lowest 0.0 kcal/mol
   Ni: 6 S at 2.37–2.39 Å
   S: 1 S at 2.07 Å, 3 Ni at 2.37–2.39 Å

c) C2/m, 45.0 Å³ per formula unit, energy above the lowest 13.6 kcal/mol
   Ni: 6 S at 2.22–2.50 Å
   S: 1 S at 1.99 Å, 1 Ni at 2.22 Å
   S: 5 Ni at 2.24–2.50 Å

* * *

## NiSO10 polymorphs (±8 kJ/mol)

A) P-1, 182.0 Å³ per formula unit, relative energy 0.0 kJ/mol; a = 5.545 Å, b = 8.395 Å, c = 15.847 Å, α = 98.8 °, β = 91.2 °, γ = 92.8 °
   Ni: 4 to 5 O at 1.71–2.01 Å
   S: 4 O at 1.41–1.63 Å
   O: 0 to 1 S at 1.41–1.63 Å, 0 to 2 Ni at 1.71–2.01 Å, 0 to 2 O at 1.21–1.43 Å
B) P2_1, 184.6 Å³ per formula unit, relative energy 113.9 kJ/mol; a = 9.650 Å, b = 5.015 Å, c = 15.258 Å, β = 90.0 °
   Ni: 4 O at 1.70–1.84 Å
   S: 4 O at 1.42–1.56 Å
   O: 0 to 1 S at 1.42–1.56 Å, 0 to 1 Ni at 1.70–1.84 Å, 0 to 1 O at 1.20–1.21 Å

* * *

## NiSeO3 polymorphs (±3 kJ/mol)

1) Pnma, 53.9 Å³ per formula unit, relative energy 2.9 kJ/mol
   Ni: 6 O at 2.06–2.14 Å
   Se: 3 O at 1.72 Å
   O: 1 Se at 1.72 Å, 2 Ni at 2.06–2.14 Å
2) C2/c, 64.3 Å³ per formula unit, relative energy 0.0 kJ/mol
   Ni: 6 O at 2.00–2.21 Å
   Se: 3 O at 1.67–1.79 Å
   O: 1 Se at 1.67–1.79 Å, 1 to 3 Ni at 2.00–2.21 Å

* * *

## NiSeO5 polymorphs (±1.1 kcal/mol)

A) P2_1/c, 103.5 Å³ per formula unit, energy above the lowest 0.0 kcal/mol; a = 8.193 Å, b = 8.887 Å, c = 5.886 Å, β = 104.9 °
   Ni (0.942, 0.870, 0.826): 5 O at 1.98–2.10 Å
   Se (0.209, 0.406, 0.198): 3 O at 1.66–1.75 Å
   O (0.343, 0.742, 0.815): 1 O at 1.20 Å
   O (0.127, 0.481, 0.414): 1 Se at 1.72 Å, 2 Ni at 1.98–2.02 Å
   O (0.279, 0.238, 0.308): 1 Se at 1.66 Å, 1 Ni at 2.02 Å
   O (0.390, 0.887, 0.334): 1 O at 1.20 Å
   O (0.978, 0.662, 0.989): 1 Se at 1.75 Å, 2 Ni at 2.07–2.10 Å
B) C2/c, 82.6 Å³ per formula unit, energy above the lowest 22.8 kcal/mol; a = 6.652 Å, b = 8.105 Å, c = 6.716 Å, β = 114.2 °
   Ni (0.000, 0.000, 0.500): 6 O at 1.83–2.01 Å
   Se (0.500, 0.823, 0.750): 4 O at 1.63–1.65 Å
   O (0.313, 0.937, 0.567): 1 Se at 1.63 Å, 1 Ni at 2.01 Å
   O (0.622, 0.708, 0.630): 1 Se at 1.65 Å, 1 Ni at 1.92 Å
   O (0.500, 0.412, 0.750): 2 Ni at 1.83 Å